Relaxed crystal structures (calculated, ±0.7 kcal/mol per atom)

### PbRuO3
Space group Pm-3m (No. 221), 5 atoms in the conventional cell
Cell: a = 3.928 Å
Ru ×1; neighbours 6 O at 1.96 Å
Pb ×1; neighbours 12 O at 2.78 Å
O ×3; neighbours 2 Ru at 1.96 Å, 4 Pb at 2.78 Å
Volume 60.6 Å³ per formula unit, formation energy -109 kcal/mol

### PbSO3
Space group Pnma (No. 62), 20 atoms in the conventional cell
Cell: a = 7.878 Å, b = 5.437 Å, c = 6.734 Å
Pb ×4; neighbours 9 O at 2.50–3.01 Å
S ×4; neighbours 3 O at 1.52–1.53 Å
O ×8; neighbours 1 S at 1.53 Å, 3 Pb at 2.50–2.84 Å
O ×4; neighbours 1 S at 1.52 Å, 3 Pb at 2.54–3.01 Å
Volume 72.1 Å³ per formula unit, formation energy -160 kcal/mol